## Lowest-energy products of mixtures of solids, 0 K (calculated, from a machine-learned potential)

4 AlI3 + 3 In → Al + 3 AlInI4   -15 ± 9 kcal/mol
V2O5 + W → V2O3 + WO2   -62 ± 4 kcal/mol
Ge3N4 + 2 Li3N → Li5GeN3 + LiGe2N3   -77 ± 12 kcal/mol
8 MnO2 + 2 Gd2O3 → O2 + 4 GdMn2O5   -69 ± 15 kcal/mol
Ga2Se3 + OsSe2: no products of lower energy found
La2O3 + TcO2: no products of lower energy found
SiCl4 + 2 Mn → Si + 2 MnCl2   -66 ± 3 kcal/mol
2 Tl2S + Tc → 4 Tl + TcS2   -8 ± 6 kcal/mol
Mn3N2 + 3 Mg → 3 Mn + Mg3N2   -64 ± 15 kcal/mol
InF3 + Cu: no products of lower energy found

P2S3 + 3 Pb ⟶ 2 P + 3 PbS
Formation energies (eV): P2S3 -1.05; Pb 0.00; P 0.00; PbS -0.99.
ΔE = 2×(0.00) + 3×(-0.99) − 1×(-1.05) − 3×(0.00) = -1.92 ± 0.3 eV

P2O5 + Ag: no products of lower energy found

BeO + Mo: no products of lower energy found

HgCl2 + CCl4: no products of lower energy found

2 SnO2 + Pr2O3 ⟶ Pr2Sn2O7
Formation energies (eV): SnO2 -6.00; Pr2O3 -18.63; Pr2Sn2O7 -32.01.
ΔE = 1×(-32.01) − 2×(-6.00) − 1×(-18.63) = -1.38 ± 0.18 eV

3 CuO + 2 Gd ⟶ 3 Cu + Gd2O3
Formation energies (eV): CuO -1.61; Gd 0.00; Cu 0.00; Gd2O3 -19.06.
ΔE = 3×(0.00) + 1×(-19.06) − 3×(-1.61) − 2×(0.00) = -14.23 ± 0.16 eV

Bi2O3 + 2 Tm → 2 Bi + Tm2O3
Formation energies (eV): Bi2O3 -5.92; Tm 0.00; Bi 0.00; Tm2O3 -19.70.
ΔE = 2×(0.00) + 1×(-19.70) − 1×(-5.92) − 2×(0.00) = -13.78 ± 0.14 eV

ZnCl2 + YCl3: no products of lower energy found

3 SnSe + 2 Nd → 3 Sn + Nd2Se3
Formation energies (eV): SnSe -0.991; Nd 0.000; Sn 0.000; Nd2Se3 -11.027.
ΔE = 3×(0.000) + 1×(-11.027) − 3×(-0.991) − 2×(0.000) ≈ -8.05 ± 0.3 eV

OsS2 + Lu2S3: no products of lower energy found

LuCl3 + ZrCl4: no products of lower energy found

3 Cs2S + 2 Ac → 6 Cs + Ac2S3
Formation energies (eV): Cs2S -3.743; Ac 0.000; Cs 0.000; Ac2S3 -12.433.
ΔE = 6×(0.000) + 1×(-12.433) − 3×(-3.743) − 2×(0.000) ≈ -1.20 ± 1 eV

CaCl2 + Au: no products of lower energy found

2 PbO2 + Y2O3 → Pb2Y2O7
Formation energies (eV): PbO2 -2.815; Y2O3 -19.940; Pb2Y2O7 -26.180.
ΔE = 1×(-26.180) − 2×(-2.815) − 1×(-19.940) ≈ -0.61 ± 0.18 eV

CeS2 + Er -> CeS + ErS
Formation energies (kcal/mol): CeS2 -146.5; Er 0.0; CeS -109.6; ErS -104.1.
ΔE = 1×(-109.6) + 1×(-104.1) − 1×(-146.5) − 1×(0.0) ≈ -67 ± 3 kcal/mol

PmCl3 + FeCl3: no products of lower energy found

KCl + W: no products of lower energy found

MgS + FeS: no products of lower energy found

3 ReCl4 + 4 Dy -> 3 Re + 4 DyCl3
Formation energies (kcal/mol): ReCl4 -81.6; Dy 0.0; Re 0.0; DyCl3 -242.0.
ΔE = 3×(0.0) + 4×(-242.0) − 3×(-81.6) − 4×(0.0) ≈ -723 ± 9 kcal/mol

SbCl3 + CrCl3: no products of lower energy found

SbF5 + CuF2: no products of lower energy found

Ag2Te + ZnTe: no products of lower energy found

CaO + Cs: no products of lower energy found
Lu2Te3 + 3 Ca ⟶ 2 Lu + 3 CaTe   -335 ± 30 kJ/mol
Na2S + Nd ⟶ 2 Na + NdS   -86 ± 13 kJ/mol
MgF2 + Fe: no products of lower energy found
Nd2Se3 + Y ⟶ 2 NdSe + YSe   -163 ± 20 kJ/mol
HoBr3 + PbBr2: no products of lower energy found

Ho2S3 + Rb2S -> 2 RbHoS2
Formation energies (kcal/mol): Ho2S3 -276; Rb2S -84; RbHoS2 -199.
ΔE = 2×(-199) − 1×(-276) − 1×(-84) = -38 ± 4 kcal/mol

3 GaN + 4 Gd -> GdGa3 + 3 GdN
Formation energies (kcal/mol): GaN -31.5; Gd 0.0; GdGa3 -58.3; GdN -80.6.
ΔE = 1×(-58.3) + 3×(-80.6) − 3×(-31.5) − 4×(0.0) ≈ -206 ± 19 kcal/mol

Al2Te3 + Ga2Te3: no products of lower energy found

NdN + Ca3N2: no products of lower energy found

CdBr2 + Cu: no products of lower energy found

TaBr5 + NdBr3: no products of lower energy found

3 SnI2 + 2 In -> Sn + InI + InSn2I5
Formation energies (kcal/mol): SnI2 -36; In 0; Sn 0; InI -24; InSn2I5 -97.
ΔE = 1×(0) + 1×(-24) + 1×(-97) − 3×(-36) − 2×(0) = -13 ± 5 kcal/mol

CF4 + Pt: no products of lower energy found

SrO + Mo: no products of lower energy found

PmCl3 + W: no products of lower energy found